# HfF4 with fluorides of the lanthanides (calculated, machine-learned potential, ±0.1 eV)

element,reaction,reaction energy per formula unit formed (eV)
La,LaF3 + 2 HfF4 → LaHf2F11,0.16
Ce,CeF3 + 2 HfF4 → CeHf2F11,0.15
Pr,PrF3 + 2 HfF4 → PrHf2F11,0.17
Nd,NdF3 + 2 HfF4 → NdHf2F11,0.13

* * *

# Lu2O3 with oxides of group 13 (±0.08 eV)

element,reaction,energy per formula unit of product (eV)
B,B2O3 + Lu2O3 ⟶ 2 LuBO3,-0.59
Al,Al2O3 + Lu2O3 ⟶ 2 LuAlO3,-0.17
Ga,Ga2O3 + Lu2O3 ⟶ 2 LuGaO3,-0.10

* * *

# Lu2O3 with oxides of the 3d metals

- Sc: reaction Sc2O3 + Lu2O3 ⟶ 2 LuScO3, energy per formula unit of product 0.17 eV
- Cr: reaction Cr2O3 + Lu2O3 ⟶ 2 LuCrO3, energy per formula unit of product -0.24 eV
- Fe: reaction Fe2O3 + Lu2O3 ⟶ 2 LuFeO3, energy per formula unit of product -0.11 eV